## Lowest-energy products of mixtures of solids, 0 K (computed)

HgBr2 + FeBr3: no products of lower energy found
MgSe + In: no products of lower energy found
3 MoSe2 + 4 Y ⟶ 3 Mo + 2 Y2Se3   -15.09 ± 0.5 eV